Crystal structures (calculated, ±0.05 eV per atom)

Gd2S2O
Space group P2_1/c (No. 14), 20 atoms in the conventional cell
Cell: a = 8.285 Å, b = 6.959 Å, c = 6.871 Å, β = 99.40 °
Gd ×4 at 0.8631 0.5558 0.7501; neighbours 1 O at 2.27 Å, 6 S at 2.77–2.92 Å
Gd ×4 at 0.4220 0.6399 0.6843; neighbours 3 O at 2.27–2.30 Å, 4 S at 2.80–3.10 Å
S ×4 at 0.6786 0.6386 0.0677; neighbours 5 Gd at 2.79–3.10 Å
S ×4 at 0.0781 0.7768 0.0293; neighbours 5 Gd at 2.77–2.93 Å
O ×4 at 0.6173 0.0871 0.1490; neighbours 4 Gd at 2.27–2.30 Å
Volume 97.7 Å³ per formula unit, formation energy -14.66 eV per formula unit

---

CaH6C6Cl2O8
Space group C2/m (No. 12), 92 atoms in the conventional cell
Cell: a = 10.743 Å, b = 16.740 Å, c = 6.235 Å, β = 106.91 °
Ca ×4 at 0.6911 0.5000 0.1511; neighbours 8 O at 2.36–2.61 Å
H ×8 at 0.9652 0.0463 0.3026; neighbours 1 O at 0.98 Å
H ×8 at 0.0538 0.8433 0.4356; neighbours 1 O at 0.97 Å
H ×8 at 0.7834 0.4549 0.6484; neighbours 1 O at 0.97 Å
C ×8 at 0.6944 0.3065 0.1204; neighbours 1 O at 1.25 Å, 2 C at 1.40–1.53 Å
C ×8 at 0.1796 0.7249 0.1536; neighbours 2 C at 1.39 Å, 1 Cl at 1.73 Å
C ×8 at 0.2312 0.6669 0.0433; neighbours 1 O at 1.25 Å, 2 C at 1.39–1.53 Å
Cl ×8 at 0.0941 0.6948 0.3348; neighbours 1 C at 1.73 Å
O ×8 at 0.6509 0.3613 0.2146; neighbours 1 C at 1.25 Å, 1 Ca at 2.42 Å
O ×4 at 0.5265 0.5000 0.7884; neighbours 2 H at 0.98 Å, 2 Ca at 2.43–2.47 Å
O ×4 at 0.7662 0.5000 0.5465; neighbours 2 H at 0.97 Å, 1 Ca at 2.36 Å
O ×4 at 0.9419 0.5000 0.2125; neighbours 1 Ca at 2.61 Å
O ×4 at 0.0000 0.8765 0.5000; neighbours 2 H at 0.97 Å
O ×8 at 0.2228 0.5931 0.0680; neighbours 1 C at 1.25 Å, 1 Ca at 2.43 Å
Volume 268.2 Å³ per formula unit, formation energy -20.19 eV per formula unit

---

Ca3Ni2Si4O14
Space group C2/c (No. 15), 92 atoms in the conventional cell
Cell: a = 16.749 Å, b = 7.466 Å, c = 9.884 Å, β = 123.05 °
Ca ×8 at 0.1997 0.0263 0.4610; neighbours 8 O at 2.27–2.69 Å
Ca ×4 at 0.0000 0.6656 0.7500; neighbours 8 O at 2.34–3.01 Å
Si ×8 at 0.8268 0.2967 0.3484; neighbours 4 O at 1.59–1.67 Å
Si ×8 at 0.3740 0.8268 0.8484; neighbours 4 O at 1.59–1.66 Å
Ni ×4 at 0.0000 0.2087 0.7500; neighbours 6 O at 1.84–2.17 Å
Ni ×4 at 0.5000 0.5000 0.0000; neighbours 6 O at 1.82–2.04 Å
O ×8 at 0.0839 0.1906 0.5010; neighbours 1 Si at 1.61 Å, 1 Ni at 2.00 Å, 2 Ca at 2.34–2.50 Å
O ×8 at 0.9359 0.9686 0.2820; neighbours 2 Ni at 1.82 Å, 2 Ca at 2.27–3.01 Å
O ×8 at 0.0544 0.5999 0.1973; neighbours 1 Si at 1.59 Å, 1 Ni at 1.91 Å, 1 Ca at 2.36 Å
O ×8 at 0.0985 0.8311 0.5077; neighbours 1 Si at 1.60 Å, 2 Ni at 2.04–2.17 Å, 1 Ca at 2.46 Å
O ×8 at 0.7767 0.7387 0.1771; neighbours 2 Si at 1.66 Å, 2 Ca at 2.67–2.69 Å
O ×8 at 0.1642 0.4949 0.5906; neighbours 2 Si at 1.65–1.66 Å, 1 Ca at 2.60 Å
O ×8 at 0.6804 0.7908 0.3190; neighbours 1 Si at 1.59 Å, 3 Ca at 2.34–2.73 Å
Volume 259.0 Å³ per formula unit, formation energy -65.33 eV per formula unit


Crystal structures (±0.7 kcal/mol per atom)

### Li12Ni3VC4P4O28
Space group Pm (No. 6), 52 atoms in the conventional cell
Cell: a = 8.295 Å, b = 6.355 Å, c = 9.753 Å, β = 95.78 °
Li ×1 at 0.8969 0.0000 0.3968; neighbours 4 O at 1.87–2.07 Å
Li ×1 at 0.8967 0.0000 0.8987; neighbours 4 O at 1.88–2.09 Å
Li ×2 at 0.7274 0.2344 0.1318; neighbours 5 O at 2.09–2.17 Å
Li ×2 at 0.7245 0.2337 0.6315; neighbours 5 O at 2.07–2.19 Å
Li ×2 at 0.2762 0.7310 0.3648; neighbours 5 O at 2.09–2.17 Å
Li ×2 at 0.2728 0.7332 0.8704; neighbours 5 O at 2.08–2.20 Å
Li ×1 at 0.1041 0.5000 0.1030; neighbours 4 O at 1.88–2.09 Å
Li ×1 at 0.1039 0.5000 0.6029; neighbours 4 O at 1.87–2.06 Å
V ×1 at 0.3261 0.0000 0.6051; neighbours 6 O at 2.02–2.17 Å
Ni ×1 at 0.6697 0.5000 0.3948; neighbours 6 O at 2.00–2.19 Å
Ni ×1 at 0.6685 0.5000 0.8955; neighbours 6 O at 2.01–2.19 Å
Ni ×1 at 0.3329 0.0000 0.1041; neighbours 6 O at 2.00–2.19 Å
P ×1 at 0.5898 0.0000 0.3629; neighbours 4 O at 1.52–1.55 Å
P ×1 at 0.5888 0.0000 0.8656; neighbours 4 O at 1.52–1.54 Å
P ×1 at 0.4133 0.5000 0.1348; neighbours 4 O at 1.52–1.55 Å
P ×1 at 0.4121 0.5000 0.6344; neighbours 4 O at 1.52–1.54 Å
C ×1 at 0.9592 0.5000 0.3394; neighbours 3 O at 1.28 Å
C ×1 at 0.9581 0.5000 0.8399; neighbours 3 O at 1.28 Å
C ×1 at 0.0435 0.0000 0.1611; neighbours 3 O at 1.28 Å
C ×1 at 0.0350 0.0000 0.6633; neighbours 3 O at 1.28–1.29 Å
O ×1 at 0.9289 0.5000 0.4653; neighbours 1 C at 1.28 Å, 1 Li at 1.87 Å, 1 Ni at 2.19 Å
O ×1 at 0.8987 0.0000 0.1956; neighbours 1 C at 1.28 Å, 3 Li at 1.96–2.11 Å
O ×1 at 0.9282 0.5000 0.9659; neighbours 1 C at 1.28 Å, 1 Li at 1.88 Å, 1 Ni at 2.19 Å
O ×1 at 0.8362 0.5000 0.2469; neighbours 1 C at 1.29 Å, 1 Ni at 2.10 Å, 2 Li at 2.17 Å
O ×1 at 0.8898 0.0000 0.6956; neighbours 1 C at 1.28 Å, 3 Li at 1.98–2.07 Å
O ×1 at 0.8350 0.5000 0.7475; neighbours 1 C at 1.29 Å, 1 Ni at 2.10 Å, 2 Li at 2.19 Å
O ×2 at 0.6959 0.1880 0.4154; neighbours 1 P at 1.54 Å, 1 Ni at 2.00 Å, 2 Li at 2.07–2.12 Å
O ×2 at 0.6942 0.1880 0.9188; neighbours 1 P at 1.54 Å, 1 Ni at 2.01 Å, 2 Li at 2.09 Å
O ×1 at 0.5787 0.5000 0.0810; neighbours 1 P at 1.52 Å, 1 Ni at 2.02 Å, 2 Li at 2.12 Å
O ×1 at 0.5651 0.0000 0.2038; neighbours 1 P at 1.55 Å, 1 Ni at 2.07 Å, 2 Li at 2.17 Å
O ×1 at 0.5776 0.5000 0.5802; neighbours 1 P at 1.52 Å, 1 Ni at 2.03 Å, 2 Li at 2.12 Å
O ×1 at 0.5664 0.0000 0.7065; neighbours 1 P at 1.54 Å, 1 V at 2.13 Å, 2 Li at 2.16 Å
O ×1 at 0.4377 0.5000 0.2940; neighbours 1 P at 1.55 Å, 1 Ni at 2.07 Å, 2 Li at 2.15 Å
O ×1 at 0.4247 0.0000 0.4171; neighbours 1 P at 1.52 Å, 1 V at 2.08 Å, 2 Li at 2.14 Å
O ×1 at 0.4371 0.5000 0.7936; neighbours 1 P at 1.54 Å, 1 Ni at 2.07 Å, 2 Li at 2.20 Å
O ×1 at 0.4215 0.0000 0.9173; neighbours 1 P at 1.52 Å, 1 Ni at 2.03 Å, 2 Li at 2.12 Å
O ×2 at 0.3066 0.3122 0.0830; neighbours 1 P at 1.54 Å, 1 Ni at 2.00 Å, 2 Li at 2.08 Å
O ×2 at 0.3043 0.6848 0.5815; neighbours 1 P at 1.53 Å, 1 V at 2.02 Å, 2 Li at 2.06–2.12 Å
O ×1 at 0.1667 0.0000 0.2536; neighbours 1 C at 1.29 Å, 1 Ni at 2.11 Å, 2 Li at 2.17 Å
O ×1 at 0.1040 0.5000 0.3045; neighbours 1 C at 1.28 Å, 3 Li at 1.97–2.09 Å
O ×1 at 0.1564 0.0000 0.7572; neighbours 1 C at 1.29 Å, 1 V at 2.15 Å, 2 Li at 2.19 Å
O ×1 at 0.0738 0.0000 0.0352; neighbours 1 C at 1.28 Å, 1 Li at 1.88 Å, 1 Ni at 2.19 Å
O ×1 at 0.1031 0.5000 0.8050; neighbours 1 C at 1.28 Å, 3 Li at 1.97–2.10 Å
O ×1 at 0.0682 0.0000 0.5378; neighbours 1 C at 1.28 Å, 1 Li at 1.87 Å, 1 V at 2.17 Å
Volume 511.5 Å³ per formula unit, formation energy -2671 kcal/mol

### Gd3MnAlS7
Space group P6_3 (No. 173), 24 atoms in the conventional cell
Cell: a = 9.684 Å, c = 6.101 Å
Gd ×6 at 0.1511 0.3789 0.7344; neighbours 8 S at 2.76–3.68 Å
Mn ×2 at 0.0000 0.0000 0.5441; neighbours 6 S at 2.52–2.62 Å
Al ×2 at 0.3333 0.6667 0.1577; neighbours 4 S at 2.22–2.24 Å
S ×6 at 0.1025 0.2454 0.3082; neighbours 2 Mn at 2.52–2.62 Å, 4 Gd at 2.80–3.68 Å
S ×6 at 0.4280 0.5203 0.0047; neighbours 1 Al at 2.24 Å, 3 Gd at 2.76–2.98 Å
S ×2 at 0.3333 0.6667 0.5214; neighbours 1 Al at 2.22 Å, 3 Gd at 2.77 Å
Volume 247.7 Å³ per formula unit, formation energy -545 kcal/mol
Same arrangement of atoms: Nd3GaFeS7, NiNd3GaS7, Pr3GaFeS7, Nd3AlFeS7

### CsHgBrCl2
Space group P4/mmm (No. 123), 5 atoms in the conventional cell
Cell: a = 5.273 Å, c = 5.455 Å
Cs ×1 at 0.5000 0.5000 0.0000; neighbours 4 Br at 3.73 Å, 8 Cl at 3.79 Å
Hg ×1 at 0.0000 0.0000 0.5000; neighbours 4 Cl at 2.64 Å, 2 Br at 2.73 Å
Br ×1 at 0.0000 0.0000 0.0000; neighbours 2 Hg at 2.73 Å, 4 Cs at 3.73 Å
Cl ×2 at 0.0000 0.5000 0.5000; neighbours 2 Hg at 2.64 Å, 4 Cs at 3.79 Å
Volume 151.7 Å³ per formula unit, formation energy -154 kcal/mol